Ag7Pb3O9 polymorphs (computed, ±7 meV/atom)

a) P-1, 285.1 Å³ per formula unit, relative energy 0 meV/atom
   Ag: 2 to 3 O at 2.10–2.32 Å
   Pb: 6 O at 2.14–2.22 Å
   O: 1 to 2 Ag at 2.10–2.32 Å, 2 Pb at 2.14–2.22 Å
b) C2/m, 284.8 Å³ per formula unit, relative energy 0 meV/atom
   Ag: 2 to 3 O at 2.11–2.31 Å
   Pb: 6 O at 2.15–2.21 Å
   O: 1 to 2 Ag at 2.11–2.31 Å, 2 Pb at 2.15–2.21 Å


AgPb3 polymorphs (±0.6 kcal/mol)

1) P6_3/mmc, 105.1 Å³ per formula unit, relative energy 0.8 kcal/mol; a = 6.685 Å, c = 5.433 Å
   Ag (0.667, 0.333, 0.250): 12 Pb at 3.30–3.34 Å
   Pb (0.342, 0.171, 0.750): 8 Pb at 3.26–3.43 Å, 4 Ag at 3.30–3.34 Å

2) I4/mmm, 105.2 Å³ per formula unit, relative energy 0.0 kcal/mol; a = 4.700 Å, c = 9.526 Å
   Ag (0.500, 0.500, 0.500): 12 Pb at 3.32–3.35 Å
   Pb (0.500, 0.000, 0.750): 8 Pb at 3.32–3.35 Å, 4 Ag at 3.35 Å
   Pb (0.500, 0.500, 0.000): 4 Ag at 3.32 Å, 8 Pb at 3.35 Å


AgPbSb3S6 polymorphs (±7 kJ/mol)

A) Pc, 289.5 Å³ per formula unit, energy above the lowest 84.4 kJ/mol; a = 7.170 Å, b = 4.179 Å, c = 19.744 Å, β = 101.8 °
   Ag: 5 S at 2.47–3.20 Å
   Sb: 3 S at 2.42–2.53 Å
   Pb: 6 S at 2.74–3.44 Å
   S: 0 to 2 Ag at 2.47–3.20 Å, 1 to 2 Sb at 2.42–2.53 Å, 0 to 2 Pb at 2.74–3.44 Å
B) P2_1/c, 264.2 Å³ per formula unit, energy above the lowest 0.0 kJ/mol; a = 19.021 Å, b = 17.087 Å, c = 13.006 Å, β = 90.1 °
   Ag: 4 to 6 S at 2.46–3.22 Å
   Sb: 3 to 4 S at 2.40–2.91 Å
   Pb: 7 to 8 S at 2.75–3.53 Å
   S: 1 to 2 Sb at 2.40–2.91 Å, 0 to 2 Pb at 2.75–3.53 Å, 0 to 2 Ag at 2.46–3.22 Å
C) P1, 280.4 Å³ per formula unit, energy above the lowest 64.4 kJ/mol; a = 3.842 Å, b = 11.465 Å, c = 13.280 Å, α = 105.9 °, β = 90.3 °, γ = 94.3 °
   Ag: 4 S at 2.49–2.59 Å
   Sb: 3 to 5 S at 2.36–2.92 Å
   Pb: 6 to 7 S at 2.74–3.31 Å
   S: 1 to 3 Sb at 2.36–2.92 Å, 0 to 2 Pb at 2.74–3.31 Å, 0 to 2 Ag at 2.49–2.59 Å
D) Pc, 282.5 Å³ per formula unit, energy above the lowest 53.1 kJ/mol; a = 11.813 Å, b = 4.329 Å, c = 13.146 Å, β = 122.8 °
   Ag: 5 S at 2.56–3.01 Å
   Sb: 3 S at 2.41–2.57 Å
   Pb: 7 S at 2.75–3.56 Å
   S: 1 to 2 Sb at 2.41–2.57 Å, 0 to 2 Pb at 2.75–3.56 Å, 0 to 2 Ag at 2.56–3.01 Å
E) Cmc2_1, 258.3 Å³ per formula unit, energy above the lowest 26.4 kJ/mol; a = 3.918 Å, b = 13.622 Å, c = 19.358 Å
   Ag: 6 S at 2.53–3.20 Å
   Sb: 3 to 5 S at 2.40–2.84 Å
   Pb: 8 S at 2.85–3.25 Å
   S: 1 to 3 Sb at 2.40–2.84 Å, 0 to 2 Ag at 2.53–3.20 Å, 0 to 2 Pb at 2.85–3.25 Å


GAgPb (P6_3mc), G = La, Ce, Pr, Nd, Sm, Tb, Dy and Ho (±5 kJ/mol per atom)

compound  a (Å)  c (Å)  volume per formula unit (Å³)  G–Ag distance (Å)  formation energy (kJ/mol)
LaAgPb    4.839  7.791  79.0                          3.21               −183
CeAgPb    4.820  7.689  77.3                          3.18               −178
PrAgPb    4.795  7.621  75.9                          3.16               −180
NdAgPb    4.780  7.569  74.9                          3.14               −178
SmAgPb    4.757  7.510  73.6                          3.12               −172
TbAgPb    4.727  7.377  71.4                          3.08               −162
DyAgPb    4.716  7.367  70.9                          3.07               −159
HoAgPb    4.703  7.359  70.5                          3.05               −156


AgPbO2 polymorphs (±7 meV/atom)

A) C2/m, 69.7 Å³ per formula unit, energy above the lowest 0 meV/atom; a = 12.822 Å, b = 3.441 Å, c = 6.386 Å, β = 98.0 °
   Ag (0.250, 0.000, 0.197): 2 O at 2.06 Å
   Pb (0.000, 0.500, 0.000): 6 O at 2.12–2.24 Å
   Pb (0.000, 0.000, 0.500): 6 O at 2.48–2.54 Å
   O (0.087, 0.000, 0.167): 1 Ag at 2.07 Å, 3 Pb at 2.24–2.54 Å
   O (0.088, 0.500, 0.743): 1 Ag at 2.06 Å, 3 Pb at 2.12–2.48 Å
B) P2/m, 69.1 Å³ per formula unit, energy above the lowest 10 meV/atom; a = 6.367 Å, b = 3.452 Å, c = 6.760 Å, β = 111.6 °
   Ag (0.000, 0.500, 0.500): 2 O at 2.05 Å
   Ag (0.500, 0.000, 0.500): 2 O at 2.06 Å
   Pb (0.500, 0.500, 0.000): 6 O at 2.11–2.24 Å
   Pb (0.000, 0.000, 0.000): 6 O at 2.47–2.54 Å
   O (0.573, 0.000, 0.824): 1 Ag at 2.06 Å, 3 Pb at 2.24–2.54 Å
   O (0.149, 0.500, 0.826): 1 Ag at 2.05 Å, 3 Pb at 2.11–2.47 Å


Pb3AlOF9 polymorphs (±2 kcal/mol)

1) P2_1/c, 202.5 Å³ per formula unit, energy above the lowest 51.9 kcal/mol
   Al: 6 F at 1.74–1.84 Å
   Pb: 6 to 9 F at 2.39–2.96 Å, 0 to 1 O at 3.07 Å
   O: 1 Pb at 3.07 Å
   F: 0 to 1 Al at 1.74–1.84 Å, 1 to 4 Pb at 2.39–2.96 Å

2) P2_1/c, 210.4 Å³ per formula unit, energy above the lowest 0.0 kcal/mol
   Al: 6 F at 1.72–1.86 Å
   Pb: 5 to 9 F at 2.30–2.86 Å
   O: 1 O at 1.22 Å
   F: 0 to 1 Al at 1.72–1.86 Å, 0 to 4 Pb at 2.30–2.86 Å


AlPb3 polymorphs (±3 kJ/mol)

1) P6_3/mmc, 109.1 Å³ per formula unit, relative energy 0.9 kJ/mol; a = 6.762 Å, c = 5.511 Å
   Al (0.333, 0.667, 0.750): no near neighbours
   Pb (0.170, 0.340, 0.250): 8 Pb at 3.31–3.45 Å

2) I4/mmm, 109.4 Å³ per formula unit, relative energy 0.0 kJ/mol; a = 4.799 Å, c = 9.505 Å
   Al (0.500, 0.500, 0.500): no near neighbours
   Pb (0.500, 0.000, 0.750): 8 Pb at 3.38–3.39 Å
   Pb (0.500, 0.500, 0.000): 8 Pb at 3.38 Å


CaPb2Al2H4O4F6 polymorphs (±7 meV/atom)

1) P-1, 238.6 Å³ per formula unit, energy above the lowest 16 meV/atom
   Ca: 4 F at 2.22–2.25 Å, 2 O at 2.49 Å
   Al: 3 F at 1.76–1.88 Å, 3 O at 1.83–1.95 Å
   H: 1 O at 0.97 Å
   Pb: 1 O at 2.33 Å, 2 F at 2.55–2.58 Å
   O: 1 H at 0.97 Å, 1 to 2 Al at 1.83–1.95 Å, 0 to 1 Ca at 2.49 Å, 0 to 1 Pb at 2.33 Å
   F: 1 Al at 1.76–1.88 Å, 0 to 1 Ca at 2.22–2.25 Å, 0 to 1 Pb at 2.55–2.58 Å
2) P1, 257.1 Å³ per formula unit, energy above the lowest 43 meV/atom
   Ca: 6 F at 2.22–2.84 Å, 1 O at 2.48 Å
   Al: 3 F at 1.78–1.84 Å, 3 O at 1.85–1.95 Å
   H: 1 O at 0.96–0.99 Å
   Pb: 2 O at 2.45–2.48 Å, 2 F at 2.63–2.96 Å
   O: 1 H at 0.96–0.99 Å, 1 to 2 Al at 1.85–1.95 Å, 0 to 2 Pb at 2.45–2.48 Å, 0 to 1 Ca at 2.48 Å
   F: 1 Al at 1.78–1.84 Å, 0 to 2 Ca at 2.22–2.84 Å, 0 to 1 Pb at 2.63–2.96 Å
3) P-1, 261.0 Å³ per formula unit, energy above the lowest 21 meV/atom
   Ca: 8 F at 2.21–2.88 Å
   Al: 3 F at 1.77–1.90 Å, 3 O at 1.84–1.90 Å
   H: 1 O at 0.96 Å
   Pb: 2 O at 2.35–2.63 Å, 2 F at 2.63–2.90 Å
   O: 1 H at 0.96 Å, 1 to 2 Al at 1.84–1.90 Å, 0 to 2 Pb at 2.35–2.63 Å
   F: 1 Al at 1.77–1.90 Å, 1 to 2 Ca at 2.21–2.88 Å, 0 to 1 Pb at 2.63–2.90 Å
4) P-1, 228.6 Å³ per formula unit, energy above the lowest 0 meV/atom
   Ca: 2 O at 2.35 Å, 4 F at 2.36–2.39 Å
   Al: 3 F at 1.77–1.84 Å, 3 O at 1.87–1.97 Å
   H: 1 O at 0.97 Å
   Pb: 2 O at 2.53–2.56 Å, 3 F at 2.67–2.96 Å
   O: 1 H at 0.97 Å, 1 to 2 Al at 1.87–1.97 Å, 0 to 1 Ca at 2.35 Å, 0 to 2 Pb at 2.53–2.56 Å
   F: 1 Al at 1.77–1.84 Å, 1 Pb at 2.67–2.96 Å, 0 to 1 Ca at 2.36–2.39 Å


MgPb2Al2H4O4F6 polymorphs (±3 kcal/mol)

A) P-1, 233.1 Å³ per formula unit, energy above the lowest 6.8 kcal/mol
   Mg: 2 F at 1.96 Å, 4 O at 2.05–2.11 Å
   Al: 3 F at 1.78–1.80 Å, 3 O at 1.91–1.94 Å
   H: 1 O at 0.96 Å
   Pb: 3 F at 2.41–2.97 Å, 1 O at 2.55 Å
   O: 1 H at 0.96 Å, 1 to 2 Al at 1.91–1.94 Å, 1 Mg at 2.05–2.11 Å, 0 to 1 Pb at 2.55 Å
   F: 1 Al at 1.78–1.80 Å, 0 to 2 Pb at 2.41–2.97 Å, 0 to 1 Mg at 1.96 Å
B) P-1, 224.0 Å³ per formula unit, energy above the lowest 0.0 kcal/mol
   Mg: 4 F at 1.97–2.05 Å, 2 O at 2.03 Å
   Al: 3 F at 1.79 Å, 3 O at 1.88–1.93 Å
   H: 1 O at 0.97 Å
   Pb: 2 O at 2.59–2.70 Å, 2 F at 2.60–2.83 Å
   O: 1 H at 0.97 Å, 1 to 2 Al at 1.88–1.93 Å, 1 Pb at 2.59–2.70 Å, 0 to 1 Mg at 2.03 Å
   F: 1 Al at 1.79 Å, 0 to 1 Mg at 1.97–2.05 Å, 0 to 1 Pb at 2.60–2.83 Å
C) P-1, 230.7 Å³ per formula unit, energy above the lowest 22.8 kcal/mol
   Mg: 6 F at 1.98–2.02 Å
   Al: 3 F at 1.81–1.93 Å, 3 O at 1.84–1.87 Å
   H: 1 O at 0.96 Å
   Pb: 2 O at 2.45–2.96 Å, 2 F at 2.56–2.87 Å
   O: 1 H at 0.96 Å, 1 to 2 Al at 1.84–1.87 Å, 1 Pb at 2.45–2.96 Å
   F: 1 Al at 1.81–1.93 Å, 1 Mg at 1.98–2.02 Å, 0 to 1 Pb at 2.56–2.87 Å
D) P-1, 227.2 Å³ per formula unit, energy above the lowest 15.9 kcal/mol
   Mg: 4 F at 2.00 Å, 2 O at 2.06 Å
   Al: 3 F at 1.75–1.85 Å, 3 O at 1.87–1.97 Å
   H: 1 O at 0.97 Å
   Pb: 2 O at 2.56–2.58 Å, 2 F at 2.68–2.79 Å
   O: 1 H at 0.97 Å, 1 to 2 Al at 1.87–1.97 Å, 0 to 1 Mg at 2.06 Å, 0 to 2 Pb at 2.56–2.58 Å
   F: 1 Al at 1.75–1.85 Å, 0 to 1 Pb at 2.68–2.79 Å, 0 to 1 Mg at 2.00 Å


Crystal structures (±0.05 eV/atom)

MgPb2Al2H4O4F6
Space group P-1 (No. 2), 19 atoms in the conventional cell
Cell: a = 5.477 Å, b = 5.706 Å, c = 7.675 Å, α = 74.00 °, β = 86.02 °, γ = 80.28 °
Mg ×1 at 0.0000 0.5000 0.5000
Al ×2 at 0.8414 0.1734 0.3633
H ×2 at 0.3014 0.1597 0.4089
H ×2 at 0.0784 0.2325 0.0989
Pb ×2 at 0.3487 0.7799 0.0707
O ×2 at 0.1517 0.1488 0.4862
O ×2 at 0.9979 0.0927 0.1592
F ×2 at 0.5464 0.1982 0.2797
F ×2 at 0.7217 0.3012 0.5547
F ×2 at 0.8819 0.4965 0.2605
Volume 227.2 Å³ per formula unit, formation energy -2.372 eV/atom

---

PrEuHg2
Space group Fm-3m (No. 225), 16 atoms in the conventional cell
Cell: a = 7.626 Å
Pr ×4 at 0.5000 0.5000 0.5000
Eu ×4 at 0.0000 0.0000 0.0000
Hg ×8 at 0.7500 0.7500 0.7500
Volume 110.9 Å³ per formula unit, formation energy -0.625 eV/atom

---

SmErFe17C2
Space group Cm (No. 8), 42 atoms in the conventional cell
Cell: a = 9.659 Å, b = 8.589 Å, c = 6.492 Å, β = 98.63 °
Sm ×2 at 0.8453 0.5000 0.6617
Er ×2 at 0.1561 0.5000 0.3363
Fe ×2 at 0.4035 0.5000 0.0964
Fe ×2 at 0.5963 0.5000 0.9047
Fe ×4 at 0.3580 0.3585 0.7167
Fe ×4 at 0.1417 0.8570 0.2831
Fe ×4 at 0.0003 0.2895 0.0010
Fe ×4 at 0.0975 0.2472 0.6576
Fe ×2 at 0.8458 0.5000 0.1492
Fe ×4 at 0.9021 0.7546 0.3419
Fe ×2 at 0.1555 0.5000 0.8541
Fe ×4 at 0.2501 0.7498 0.0003
Fe ×2 at 0.5004 0.5000 0.5002
C ×4 at 0.2487 0.2538 0.4981
Volume 266.2 Å³ per formula unit, formation energy -0.031 eV/atom

---

Li7CoMn4O12
Space group P-1 (No. 2), 24 atoms in the conventional cell
Cell: a = 5.027 Å, b = 5.680 Å, c = 7.638 Å, α = 100.70 °, β = 109.18 °, γ = 90.01 °
Li ×1 at 0.5000 0.0000 0.5000
Li ×2 at 0.3402 0.0804 0.8213
Li ×2 at 0.0009 0.2423 0.5004
Li ×2 at 0.6565 0.4177 0.1706
Mn ×2 at 0.8293 0.8334 0.8270
Mn ×2 at 0.8302 0.3302 0.8272
Co ×1 at 0.5000 0.5000 0.5000
O ×2 at 0.7753 0.1221 0.9899
O ×2 at 0.4565 0.2972 0.6826
O ×2 at 0.0728 0.4527 0.3123
O ×2 at 0.7771 0.6230 0.9907
O ×2 at 0.4563 0.7942 0.6825
O ×2 at 0.0797 0.9539 0.3148
Volume 202.0 Å³ per formula unit, formation energy -2.084 eV/atom

---

Ni9Pb6Te5O30
Space group P6_322 (No. 182), 100 atoms in the conventional cell
Cell: a = 10.249 Å, c = 13.459 Å
Ni ×4 at 0.3333 0.6667 0.6121
Ni ×6 at 0.3372 0.1686 0.7500
Ni ×6 at 0.9940 0.4970 0.7500
Ni ×2 at 0.0000 0.0000 0.7500
Te ×4 at 0.3333 0.6667 0.4018
Te ×6 at 0.1674 0.8326 0.7500
Pb ×6 at 0.7374 0.0000 0.5000
Pb ×6 at 0.6122 0.6122 0.5000
O ×12 at 0.3267 0.9914 0.8285
O ×12 at 0.1684 0.9892 0.6710
O ×12 at 0.1571 0.6733 0.8306
O ×12 at 0.5015 0.3308 0.8372
O ×12 at 0.4735 0.8213 0.4975
Volume 612.2 Å³ per formula unit, formation energy -1.275 eV/atom

---

EuH3O3
Space group P6_3/m (No. 176), 14 atoms in the conventional cell
Cell: a = 6.327 Å, c = 3.626 Å
Eu ×2 at 0.6667 0.3333 0.7500
H ×6 at 0.7241 0.8606 0.7500
O ×6 at 0.6056 0.6893 0.7500
Volume 62.8 Å³ per formula unit, formation energy -2.010 eV/atom

---

Mg5CoN4
Space group Pmmn (No. 59), 20 atoms in the conventional cell, origin choice 2
Cell: a = 6.675 Å, b = 7.044 Å, c = 5.130 Å
Mg ×8 at 0.0026 0.0499 0.2509
Mg ×2 at 0.2500 0.2500 0.7794
Co ×2 at 0.7500 0.2500 0.7752
N ×4 at 0.5014 0.2500 0.5492
N ×4 at 0.2500 0.0011 0.9979
Volume 120.6 Å³ per formula unit, formation energy -0.570 eV/atom

---

Tl2ZnH8P4O16
Space group P-1 (No. 2), 31 atoms in the conventional cell
Cell: a = 6.919 Å, b = 7.345 Å, c = 7.656 Å, α = 81.03 °, β = 71.46 °, γ = 84.76 °
Tl ×2 at 0.1012 0.7219 0.7984
Zn ×1 at 0.5000 0.5000 0.0000
P ×2 at 0.3425 0.2728 0.7368
P ×2 at 0.7574 0.1950 0.7432
H ×2 at 0.2639 0.0406 0.9534
H ×2 at 0.6187 0.6858 0.6503
H ×2 at 0.0665 0.2683 0.5771
H ×2 at 0.6123 0.8228 0.7911
O ×2 at 0.5485 0.7152 0.7760
O ×2 at 0.3087 0.3910 0.8880
O ×2 at 0.2528 0.0794 0.8242
O ×2 at 0.2611 0.3491 0.5804
O ×2 at 0.5821 0.2369 0.6438
O ×2 at 0.7514 0.3417 0.8605
O ×2 at 0.9470 0.2074 0.5659
O ×2 at 0.7336 0.0013 0.8427
Volume 364.0 Å³ per formula unit, formation energy -1.808 eV/atom